# Crystal structures of NiYSO7 (computed, ±6 kJ/mol)

a) P2_12_12_1, 151.1 Å³ per formula unit, energy above the lowest 201.6 kJ/mol; a = 5.779 Å, b = 6.993 Å, c = 14.954 Å
   Y: 7 O at 2.17–2.77 Å
   Ni: 5 O at 1.81–2.05 Å
   S: 3 O at 1.51–1.66 Å
   O: 0 to 1 O at 1.20 Å, 0 to 2 Y at 2.17–2.77 Å, 0 to 2 Ni at 1.81–2.05 Å, 0 to 1 S at 1.51–1.66 Å
b) P2_1, 125.3 Å³ per formula unit, energy above the lowest 0.0 kJ/mol; a = 5.840 Å, b = 13.937 Å, c = 6.158 Å, β = 90.2 °
   Y: 8 O at 2.26–2.46 Å
   Ni: 6 O at 1.80–2.17 Å
   S: 4 O at 1.45–1.53 Å
   O: 0 to 1 S at 1.45–1.53 Å, 0 to 2 Y at 2.26–2.46 Å, 0 to 2 Ni at 1.80–2.17 Å


# Crystal structures of NiZn3 (±0.6 kcal/mol)

1) P6_3/mmc, 51.7 Å³ per formula unit, relative energy 0.1 kcal/mol; a = 5.290 Å, c = 4.266 Å
   Zn (0.171, 0.342, 0.250): 8 Zn at 2.58–2.71 Å, 4 Ni at 2.60–2.65 Å
   Ni (0.667, 0.333, 0.250): 12 Zn at 2.60–2.65 Å

2) I4/mmm, 51.7 Å³ per formula unit, relative energy 0.0 kcal/mol; a = 3.644 Å, c = 7.781 Å
   Zn (0.500, 0.000, 0.750): 8 Zn at 2.58–2.67 Å, 4 Ni at 2.67 Å
   Zn (0.000, 0.000, 0.500): 4 Ni at 2.58 Å, 8 Zn at 2.67 Å
   Ni (0.000, 0.000, 0.000): 12 Zn at 2.58–2.67 Å


# Crystal structures of Np (±0.15 kcal/mol)

1) P4/nmm, 18.7 Å³ per formula unit, relative energy 0.0 kcal/mol; a = 4.627 Å, c = 3.494 Å; origin choice 2
   Np (0.250, 0.750, 0.000): 18 Np at 2.57–4.63 Å
   Np (0.750, 0.750, 0.323): 22 Np at 2.57–4.63 Å

2) Im-3m, 19.2 Å³ per formula unit, relative energy 6.0 kcal/mol; a = 3.376 Å
   Np (0.000, 0.000, 0.000): 14 Np at 2.92–3.38 Å